Crystal structure (computed, machine-learned potential, ±0.03 eV per atom)

BaTbFe4O7
Space group P1 (No. 1), 26 atoms in the conventional cell
Cell: a = 6.267 Å, b = 6.301 Å, c = 10.363 Å, α = 90.93 °, β = 90.52 °, γ = 118.51 °
Ba ×1 at 0.6661 0.3240 0.4413; neighbours 10 O at 2.65–3.56 Å
Ba ×1 at 0.3236 0.6671 0.9396; neighbours 9 O at 2.67–3.53 Å
Tb ×1 at 0.6682 0.3263 0.0585; neighbours 6 O at 2.26–2.31 Å
Tb ×1 at 0.3303 0.6721 0.5588; neighbours 6 O at 2.26–2.30 Å
Fe ×1 at 0.1565 0.7769 0.2490; neighbours 4 O at 1.94–2.08 Å
Fe ×1 at 0.2103 0.3443 0.2575; neighbours 4 O at 1.96–2.03 Å
Fe ×1 at 0.7827 0.1574 0.7471; neighbours 4 O at 1.93–2.07 Å
Fe ×1 at 0.6715 0.8436 0.2569; neighbours 4 O at 1.88–1.92 Å
Fe ×1 at 0.8442 0.6719 0.7579; neighbours 4 O at 1.89–1.91 Å
Fe ×1 at 0.3436 0.2096 0.7595; neighbours 4 O at 1.96–2.03 Å
Fe ×1 at 0.9913 0.0105 0.0046; neighbours 4 O at 1.97–2.04 Å
Fe ×1 at 0.0161 0.9958 0.5017; neighbours 4 O at 1.95–2.06 Å
O ×1 at 0.0016 0.9930 0.2005; neighbours 4 Fe at 1.92–2.08 Å
O ×1 at 0.9949 0.9972 0.6999; neighbours 4 Fe at 1.91–2.07 Å
O ×1 at 0.0748 0.7383 0.4303; neighbours 2 Fe at 1.94–1.96 Å, 1 Tb at 2.26 Å, 1 Ba at 2.65 Å
O ×1 at 0.2345 0.3233 0.4461; neighbours 2 Fe at 1.95–1.97 Å, 1 Tb at 2.28 Å, 2 Ba at 2.70–3.56 Å
O ×1 at 0.7411 0.0783 0.9279; neighbours 2 Fe at 1.93–1.97 Å, 1 Tb at 2.26 Å, 1 Ba at 2.67 Å
O ×1 at 0.6707 0.8852 0.4371; neighbours 2 Fe at 1.88–2.03 Å, 1 Tb at 2.30 Å, 2 Ba at 2.78–3.52 Å
O ×1 at 0.8754 0.6699 0.9391; neighbours 2 Fe at 1.89–2.01 Å, 1 Tb at 2.31 Å, 2 Ba at 2.82–3.45 Å
O ×1 at 0.3200 0.2429 0.9469; neighbours 2 Fe at 1.96 Å, 1 Tb at 2.28 Å, 1 Ba at 2.67 Å
O ×1 at 0.5553 0.5135 0.2137; neighbours 2 Fe at 1.89–1.96 Å, 1 Tb at 2.29 Å, 2 Ba at 2.88–3.53 Å
O ×1 at 0.4944 0.9862 0.1824; neighbours 2 Fe at 1.90–2.02 Å, 1 Tb at 2.30 Å, 2 Ba at 3.04–3.23 Å
O ×1 at 0.5150 0.5506 0.7096; neighbours 2 Fe at 1.89–1.97 Å, 1 Tb at 2.28 Å, 2 Ba at 2.91–3.45 Å
O ×1 at 0.0457 0.4771 0.1506; neighbours 2 Fe at 1.94–1.96 Å, 1 Tb at 2.28 Å, 1 Ba at 2.72 Å
O ×1 at 0.4793 0.0472 0.6513; neighbours 2 Fe at 1.94–1.96 Å, 1 Tb at 2.28 Å, 1 Ba at 2.71 Å
O ×1 at 0.9930 0.4978 0.6865; neighbours 2 Fe at 1.89–2.02 Å, 1 Tb at 2.30 Å, 2 Ba at 3.09–3.16 Å
Volume 179.7 Å³ per formula unit, formation energy -28.50 eV per formula unit